# Relaxed crystal structures (calculated, from a machine-learned potential, ±5 kJ/mol per atom)

### Li4Fe5Ti2O12
Space group P2_1 (No. 4), 46 atoms in the conventional cell
Cell: a = 5.005 Å, b = 9.020 Å, c = 9.744 Å, β = 101.37 °
Li ×2 at 0.9932 0.9231 0.2460; neighbours 6 O at 2.03–2.19 Å
Li ×2 at 0.5074 0.9226 0.7600; neighbours 6 O at 1.99–2.31 Å
Li ×2 at 0.2459 0.5843 0.9991; neighbours 6 O at 1.99–2.23 Å
Li ×2 at 0.5031 0.5845 0.7522; neighbours 6 O at 1.98–2.28 Å
Ti ×2 at 0.7543 0.7496 0.0131; neighbours 6 O at 1.90–2.07 Å
Ti ×2 at 0.2481 0.7443 0.4870; neighbours 6 O at 1.91–2.09 Å
Fe ×2 at 0.7518 0.9196 0.5074; neighbours 6 O at 2.00–2.20 Å
Fe ×2 at 0.2443 0.9268 0.9950; neighbours 6 O at 1.98–2.06 Å
Fe ×2 at 0.0039 0.7514 0.7521; neighbours 6 O at 1.99–2.12 Å
Fe ×2 at 0.7721 0.5735 0.4920; neighbours 6 O at 2.04–2.16 Å
Fe ×2 at 0.4921 0.7419 0.2465; neighbours 6 O at 2.06–2.15 Å
O ×2 at 0.8745 0.8941 0.8798; neighbours 2 Fe at 1.99 Å, 2 Li at 1.99–2.23 Å, 1 Ti at 2.01 Å
O ×2 at 0.1491 0.8949 0.6213; neighbours 1 Ti at 2.01 Å, 3 Fe at 2.04–2.09 Å, 1 Li at 2.04 Å
O ×2 at 0.1167 0.7674 0.1162; neighbours 1 Ti at 1.90 Å, 2 Fe at 2.04–2.06 Å, 2 Li at 2.06–2.18 Å
O ×2 at 0.3612 0.9033 0.3814; neighbours 1 Ti at 1.91 Å, 2 Li at 2.05–2.28 Å, 3 Fe at 2.10–2.16 Å
O ×2 at 0.8787 0.7593 0.3834; neighbours 1 Ti at 1.93 Å, 3 Fe at 2.06–2.13 Å, 1 Li at 2.15 Å
O ×2 at 0.6222 0.9065 0.1164; neighbours 1 Ti at 1.93 Å, 2 Fe at 2.03–2.14 Å, 3 Li at 2.03–2.22 Å
O ×2 at 0.8673 0.5940 0.8838; neighbours 3 Li at 2.01–2.19 Å, 1 Ti at 2.04 Å, 2 Fe at 2.06–2.12 Å
O ×2 at 0.3759 0.7609 0.8820; neighbours 2 Fe at 2.04 Å, 1 Ti at 2.07 Å, 3 Li at 2.07–2.20 Å
O ×2 at 0.6327 0.7398 0.6186; neighbours 3 Fe at 2.05–2.14 Å, 1 Ti at 2.09 Å, 2 Li at 2.10–2.31 Å
O ×2 at 0.1406 0.5967 0.6271; neighbours 2 Li at 1.98–2.18 Å, 1 Ti at 2.05 Å, 3 Fe at 2.05–2.20 Å
O ×2 at 0.3703 0.5860 0.3836; neighbours 1 Ti at 1.92 Å, 3 Fe at 2.00–2.11 Å, 1 Li at 2.20 Å
O ×2 at 0.6234 0.5900 0.1106; neighbours 1 Ti at 1.91 Å, 2 Fe at 1.98–2.10 Å, 2 Li at 1.99–2.15 Å
Volume 215.6 Å³ per formula unit, formation energy -4902 kJ/mol

### CaH6Sb4S2O16
Space group C2/c (No. 15), 116 atoms in the conventional cell
Cell: a = 24.441 Å, b = 5.553 Å, c = 10.121 Å, β = 95.00 °
Ca ×4 at 0.0000 0.6867 0.7500; neighbours 8 O at 2.40–2.46 Å
Sb ×8 at 0.2925 0.4986 0.0091; neighbours 4 O at 2.01–2.24 Å
Sb ×8 at 0.3159 0.0511 0.7617; neighbours 3 O at 1.96–2.06 Å
H ×8 at 0.4454 0.6539 0.7416; neighbours 1 O at 0.98 Å
H ×8 at 0.4477 0.5922 0.8934; neighbours 1 O at 0.98 Å
H ×8 at 0.3795 0.4182 0.7807; neighbours 1 O at 0.99 Å
S ×8 at 0.4205 0.9816 0.0221; neighbours 4 O at 1.47–1.49 Å
O ×8 at 0.3607 1.0000 0.0397; neighbours 1 S at 1.49 Å
O ×8 at 0.4279 0.0499 0.8848; neighbours 1 S at 1.47 Å, 1 Ca at 2.44 Å
O ×8 at 0.4525 0.1361 0.1182; neighbours 1 S at 1.47 Å, 1 Ca at 2.46 Å
O ×8 at 0.4392 0.7319 0.0491; neighbours 1 S at 1.48 Å, 1 Ca at 2.45 Å
O ×8 at 0.4443 0.5214 0.8046; neighbours 2 H at 0.98 Å, 1 Ca at 2.40 Å
O ×8 at 0.2616 0.1818 0.8888; neighbours 3 Sb at 2.01–2.23 Å
O ×8 at 0.2621 0.1795 0.6150; neighbours 3 Sb at 2.02–2.24 Å
O ×8 at 0.3394 0.3884 0.7663; neighbours 1 H at 0.99 Å, 1 Sb at 1.96 Å
Volume 342.1 Å³ per formula unit, formation energy -4483 kJ/mol

### TcRhAl2
Space group Fm-3m (No. 225), 16 atoms in the conventional cell
Cell: a = 5.997 Å
Al ×8 at 0.7500 0.7500 0.7500; neighbours 4 Rh at 2.60 Å, 4 Tc at 2.60 Å, 6 Al at 3.00 Å
Tc ×4 at 0.5000 0.5000 0.0000; neighbours 8 Al at 2.60 Å, 6 Rh at 3.00 Å
Rh ×4 at 0.0000 0.0000 0.5000; neighbours 8 Al at 2.60 Å, 6 Tc at 3.00 Å
Volume 53.9 Å³ per formula unit, formation energy -254 kJ/mol

### LiO8
Space group P-1 (No. 2), 9 atoms in the conventional cell
Cell: a = 3.551 Å, b = 6.236 Å, c = 7.368 Å, α = 67.10 °, β = 86.31 °, γ = 85.09 °
Li ×1 at 0.5000 0.0000 0.5000; neighbours 4 O at 1.90 Å
O ×2 at 0.0648 0.0932 0.9586; neighbours 1 O at 1.20 Å
O ×2 at 0.9956 0.9443 0.5996; neighbours 1 O at 1.36 Å, 2 Li at 1.90 Å
O ×2 at 0.5738 0.5898 0.4547; neighbours 1 O at 1.20 Å
O ×2 at 0.5452 0.4637 0.0845; neighbours 1 O at 1.20 Å
Volume 149.6 Å³ per formula unit, formation energy -275 kJ/mol

### Li5BiS4
Space group Immm (No. 71), 20 atoms in the conventional cell
Cell: a = 3.905 Å, b = 7.168 Å, c = 13.318 Å
Li ×8 at 0.5000 0.2900 0.6791; neighbours 4 S at 2.43–2.52 Å
Li ×2 at 0.5000 0.5000 0.0000; neighbours 4 S at 2.53 Å
Bi ×2 at 0.0000 0.5000 0.5000; neighbours 6 S at 2.77–2.85 Å
S ×4 at 0.0000 0.2748 0.0000; neighbours 4 Li at 2.43–2.53 Å, 2 Bi at 2.77 Å
S ×4 at 0.0000 0.5000 0.7142; neighbours 6 Li at 2.51 Å, 1 Bi at 2.85 Å
Volume 186.4 Å³ per formula unit, formation energy -1122 kJ/mol

### NiMn2V3P6O24
Space group R3 (No. 146), 108 atoms in the conventional cell
Cell: a = 8.479 Å, c = 20.594 Å
Mn ×3 at 0.3333 0.6667 0.6644; neighbours 6 O at 2.15–2.22 Å
Mn ×3 at 0.3333 0.6667 0.1649; neighbours 6 O at 2.21–2.23 Å
V ×3 at 0.3333 0.6667 0.0210; neighbours 6 O at 1.83–1.96 Å
V ×3 at 0.3333 0.6667 0.8099; neighbours 6 O at 1.86–1.98 Å
V ×3 at 0.3333 0.6667 0.3125; neighbours 6 O at 1.84–2.02 Å
Ni ×3 at 0.3333 0.6667 0.5252; neighbours 6 O at 1.96–2.08 Å
P ×9 at 0.3740 0.0412 0.0849; neighbours 4 O at 1.48–1.55 Å
P ×9 at 0.7075 0.9967 0.2500; neighbours 4 O at 1.51–1.54 Å
O ×9 at 0.3362 0.8576 0.3559; neighbours 1 P at 1.55 Å, 1 V at 1.84 Å
O ×9 at 0.1859 0.0287 0.0787; neighbours 1 P at 1.55 Å, 1 V at 1.98 Å, 1 Mn at 2.22 Å
O ×9 at 0.4725 0.1241 0.1459; neighbours 1 P at 1.48 Å, 1 Ni at 1.96 Å
O ×9 at 0.3367 0.8426 0.0835; neighbours 1 P at 1.55 Å, 1 V at 1.96 Å, 1 Mn at 2.23 Å
O ×9 at 0.8073 0.9945 0.1880; neighbours 1 P at 1.54 Å, 1 V at 1.86 Å
O ×9 at 0.7001 0.1692 0.2590; neighbours 1 P at 1.51 Å, 1 Ni at 2.08 Å, 1 Mn at 2.15 Å
O ×9 at 0.5159 0.8281 0.2450; neighbours 1 P at 1.54 Å, 1 V at 2.02 Å, 1 Mn at 2.21 Å
O ×9 at 0.5065 0.8638 0.9764; neighbours 1 P at 1.53 Å, 1 V at 1.83 Å
Volume 427.4 Å³ per formula unit, formation energy -8406 kJ/mol

### Mg4Mn5Te3O18
Space group C2/c (No. 15), 120 atoms in the conventional cell
Cell: a = 15.073 Å, b = 8.871 Å, c = 10.496 Å, β = 92.70 °
Mg ×8 at 0.7964 0.1423 0.5734; neighbours 4 O at 1.92–1.99 Å
Mg ×8 at 0.4744 0.8487 0.4480; neighbours 5 O at 1.93–2.18 Å
Mn ×8 at 0.3580 0.6421 0.2438; neighbours 6 O at 2.03–2.52 Å
Mn ×8 at 0.6617 0.7793 0.5578; neighbours 6 O at 2.03–2.55 Å
Mn ×4 at 0.5000 0.3061 0.2500; neighbours 6 O at 2.06–2.29 Å
Te ×8 at 0.3371 0.0009 0.1939; neighbours 6 O at 1.89–1.94 Å
Te ×4 at 0.5000 0.5000 0.5000; neighbours 6 O at 1.90–1.93 Å
O ×8 at 0.2622 0.1458 0.1005; neighbours 1 Te at 1.94 Å, 2 Mg at 1.97–1.99 Å, 1 Mn at 2.50 Å
O ×8 at 0.4332 0.6618 0.0719; neighbours 1 Te at 1.93 Å, 1 Mg at 2.18 Å, 2 Mn at 2.18 Å
O ×8 at 0.3987 0.8425 0.7819; neighbours 1 Te at 1.89 Å, 2 Mn at 2.03–2.06 Å
O ×8 at 0.0715 0.0230 0.6525; neighbours 1 Te at 1.90 Å, 2 Mn at 2.09–2.15 Å
O ×8 at 0.4207 0.0083 0.5612; neighbours 1 Te at 1.92 Å, 2 Mg at 2.03 Å, 1 Mn at 2.55 Å
O ×8 at 0.4253 0.3397 0.0573; neighbours 1 Te at 1.93 Å, 2 Mg at 1.96–2.18 Å, 1 Mn at 2.29 Å
O ×8 at 0.7502 0.9840 0.6761; neighbours 1 Mg at 1.92 Å, 1 Te at 1.94 Å, 2 Mn at 2.07–2.54 Å
O ×8 at 0.3977 0.8525 0.2960; neighbours 1 Te at 1.90 Å, 1 Mg at 1.93 Å, 1 Mn at 2.03 Å
O ×8 at 0.2756 0.8382 0.1107; neighbours 1 Te at 1.90 Å, 3 Mn at 2.06–2.52 Å
Volume 350.5 Å³ per formula unit, formation energy -6007 kJ/mol

### Ca6Co3Si6O5
Space group P1 (No. 1), 120 atoms in the conventional cell
Cell: a = 4.927 Å, b = 19.411 Å, c = 22.103 Å, α = 89.38 °, β = 89.65 °, γ = 89.74 °
Ca: neighbours 1 to 5 O at 2.17–3.10 Å, 0 to 4 Si at 2.82–3.59 Å, 0 to 4 Co at 2.84–3.83 Å
Co: neighbours 1 to 3 Si at 2.12–2.55 Å, 0 to 7 Ca at 2.84–3.83 Å, 0 to 1 O at 1.99–2.17 Å, 0 to 1 Co at 2.50–3.27 Å
Si: neighbours 0 to 4 O at 1.60–1.83 Å, 0 to 3 Co at 2.12–2.55 Å, 0 to 2 Si at 2.36–2.64 Å, 0 to 6 Ca at 2.82–3.59 Å
O: neighbours 1 to 2 Si at 1.60–1.83 Å, 2 to 3 Ca at 2.17–3.10 Å, 0 to 1 Co at 1.99–2.17 Å
Volume 352.3 Å³ per formula unit, formation energy -2543 kJ/mol


# Relaxed crystal structures (±0.7 kcal/mol per atom)

### LiFe8O16
Space group P2/m (No. 10), 25 atoms in the conventional cell
Cell: a = 9.993 Å, b = 2.763 Å, c = 10.860 Å, β = 91.92 °
Li ×1 at 0.5000 0.5000 0.0000; neighbours 6 O at 1.90–2.07 Å
Fe ×2 at 0.3072 0.5000 0.8560; neighbours 6 O at 1.82–2.21 Å
Fe ×2 at 0.1534 0.5000 0.3436; neighbours 6 O at 1.85–2.23 Å
Fe ×2 at 0.8321 0.0000 0.3630; neighbours 6 O at 1.85–2.28 Å
Fe ×2 at 0.6538 0.0000 0.8263; neighbours 6 O at 1.84–2.22 Å
O ×2 at 0.2892 0.5000 0.6642; neighbours 3 Fe at 1.85–2.08 Å
O ×2 at 0.0450 0.5000 0.6385; neighbours 3 Fe at 1.85–2.00 Å
O ×2 at 0.3652 0.5000 0.2842; neighbours 3 Fe at 1.84–2.23 Å
O ×2 at 0.3237 0.5000 0.0592; neighbours 3 Fe at 1.87–2.21 Å, 1 Li at 1.90 Å
O ×2 at 0.8119 0.0000 0.1532; neighbours 3 Fe at 1.82–2.28 Å
O ×2 at 0.5624 0.0000 0.1313; neighbours 3 Fe at 1.90–2.22 Å, 2 Li at 2.07 Å
O ×2 at 0.8518 0.0000 0.7701; neighbours 3 Fe at 1.85–2.09 Å
O ×2 at 0.8175 0.0000 0.5454; neighbours 3 Fe at 1.85–1.99 Å
Volume 299.6 Å³ per formula unit, formation energy −740 kcal/mol

### KTe2O6
Space group C2/m (No. 12), 72 atoms in the conventional cell
Cell: a = 12.300 Å, b = 7.204 Å, c = 11.911 Å, β = 105.81 °
K ×4 at 0.9323 0.5000 0.8063; neighbours 10 O at 2.89–3.33 Å
K ×4 at 0.5801 0.5000 0.6801; neighbours 12 O at 2.47–3.53 Å
Te ×2 at 0.0000 0.0000 0.0000; neighbours 6 O at 1.80–2.00 Å
Te ×4 at 0.2363 0.5000 0.7572; neighbours 5 O at 1.91–2.28 Å
Te ×2 at 0.0000 0.5000 0.5000; neighbours 6 O at 1.90 Å
Te ×4 at 0.2500 0.7500 0.0000; neighbours 6 O at 1.89–1.94 Å
Te ×4 at 0.7500 0.7500 0.5000; neighbours 6 O at 1.86–1.97 Å
O ×4 at 0.5009 0.5000 0.1513; neighbours 1 Te at 1.80 Å, 1 K at 2.47 Å
O ×4 at 0.2403 0.5000 0.0570; neighbours 2 Te at 1.94 Å, 2 K at 3.01–3.30 Å
O ×4 at 0.3045 0.5000 0.5272; neighbours 2 Te at 1.92 Å, 2 K at 3.17–3.38 Å
O ×8 at 0.8842 0.7978 0.9565; neighbours 2 Te at 1.89–2.00 Å, 1 K at 2.96 Å
O ×8 at 0.2494 0.2634 0.3442; neighbours 2 Te at 1.86–2.28 Å, 2 K at 2.78–2.99 Å
O ×8 at 0.1681 0.3151 0.8447; neighbours 2 Te at 1.91–2.01 Å, 2 K at 3.00–3.11 Å
O ×8 at 0.0880 0.3123 0.4541; neighbours 2 Te at 1.90–1.97 Å, 3 K at 3.18–3.53 Å
O ×4 at 0.9153 0.5000 0.3407; neighbours 2 Te at 1.90 Å, 1 K at 2.89 Å
Volume 126.9 Å³ per formula unit, formation energy −275 kcal/mol

### LiFeO3
Space group C2/c (No. 15), 40 atoms in the conventional cell
Cell: a = 4.903 Å, b = 8.250 Å, c = 9.532 Å, β = 97.85 °
Li ×4 at 0.0000 0.2616 0.2500; neighbours 6 O at 1.96–2.18 Å
Li ×4 at 0.0000 0.6168 0.2500; neighbours 6 O at 1.96–2.28 Å
Fe ×8 at 0.2537 0.4201 0.4996; neighbours 6 O at 1.82–1.85 Å
O ×8 at 0.1640 0.2515 0.6127; neighbours 2 Fe at 1.85 Å, 2 Li at 1.96 Å
O ×8 at 0.5955 0.5698 0.1073; neighbours 2 Fe at 1.82–1.84 Å, 2 Li at 2.18–2.28 Å
O ×8 at 0.9151 0.5606 0.8886; neighbours 2 Fe at 1.84 Å, 2 Li at 2.05 Å
Volume 47.7 Å³ per formula unit, formation energy −165 kcal/mol